# Reactions of solids, 0 K (calculated, machine-learned potential)

2 IrO2 + Pr2O3 → Pr2Ir2O7
Formation energies (eV): IrO2 -2.59; Pr2O3 -18.63; Pr2Ir2O7 -24.38.
ΔE = 1×(-24.38) − 2×(-2.59) − 1×(-18.63) = -0.57 ± 0.18 eV

3 Li2O + UO3 → Li6UO6
Formation energies (eV): Li2O -6.229; UO3 -12.879; Li6UO6 -34.094.
ΔE = 1×(-34.094) − 3×(-6.229) − 1×(-12.879) ≈ -2.53 ± 0.2 eV

Tl2Te + 5 La2Te3 → 2 La5TlTe8
Formation energies (eV): Tl2Te -0.757; La2Te3 -9.143; La5TlTe8 -23.562.
ΔE = 2×(-23.562) − 1×(-0.757) − 5×(-9.143) ≈ -0.65 ± 0.8 eV

2 PuO2 + Rb2O → Rb2Pu2O5
Formation energies (eV): PuO2 -10.82; Rb2O -3.36; Rb2Pu2O5 -25.10.
ΔE = 1×(-25.10) − 2×(-10.82) − 1×(-3.36) = -0.10 ± 0.15 eV

KF + 2 HoF3 → KHo2F7
Formation energies (eV): KF -5.888; HoF3 -17.652; KHo2F7 -41.706.
ΔE = 1×(-41.706) − 1×(-5.888) − 2×(-17.652) ≈ -0.51 ± 0.07 eV

3 AlBr3 + CeBr3 → CeAl3Br12
Formation energies (eV): AlBr3 -5.154; CeBr3 -8.967; CeAl3Br12 -24.598.
ΔE = 1×(-24.598) − 3×(-5.154) − 1×(-8.967) ≈ -0.17 ± 0.12 eV

2 CuO + Er2O3 = Cu2Er2O5   −0.07 ± 0.15 eV
CaTe + Er2Te3 = CaEr2Te4   0.09 ± 0.2 eV
EuSe + Bi2Se3 = EuBi2Se4   0.16 ± 0.2 eV
EuO + ReO2 = EuReO3   −0.33 ± 0.08 eV
In2S3 + 3 Gd2S3 = 2 Gd3InS6   −0.19 ± 0.5 eV
2 ZrF4 + CeF3 = CeZr2F11   0.19 ± 0.1 eV

Sc2S3 + Y2S3 = 2 YScS3   -3 ± 20 kJ/mol
2 XeF2 + SbF5 = Xe2SbF9   -62 ± 8 kJ/mol

3 SiS2 + 2 Sm2S3 = Sm4Si3S12
Formation energies (eV): SiS2 -2.36; Sm2S3 -11.94; Sm4Si3S12 -31.51.
ΔE = 1×(-31.51) − 3×(-2.36) − 2×(-11.94) = -0.55 ± 0.4 eV

AuCl3 + SCl4 = AuSCl7
Formation energies (eV): AuCl3 -1.25; SCl4 -1.16; AuSCl7 -2.86.
ΔE = 1×(-2.86) − 1×(-1.25) − 1×(-1.16) = -0.45 ± 0.2 eV

3 MoO3 + Fe2O3 = Fe2Mo3O12
Formation energies (eV): MoO3 -7.804; Fe2O3 -8.605; Fe2Mo3O12 -31.678.
ΔE = 1×(-31.678) − 3×(-7.804) − 1×(-8.605) ≈ 0.34 ± 0.3 eV

7 Nb2O5 + 3 Li2O = 2 Li3Nb7O19
Formation energies (eV): Nb2O5 -19.887; Li2O -6.229; Li3Nb7O19 -80.295.
ΔE = 2×(-80.295) − 7×(-19.887) − 3×(-6.229) ≈ -2.69 ± 0.7 eV

In2O3 + 3 BaO = Ba3In2O6
Formation energies (eV): In2O3 -9.62; BaO -5.73; Ba3In2O6 -27.59.
ΔE = 1×(-27.59) − 1×(-9.62) − 3×(-5.73) = -0.78 ± 0.18 eV

3 MoO3 + Lu2O3 = Lu2Mo3O12
Formation energies (eV): MoO3 -7.804; Lu2O3 -19.872; Lu2Mo3O12 -44.361.
ΔE = 1×(-44.361) − 3×(-7.804) − 1×(-19.872) ≈ -1.08 ± 0.3 eV

UO3 + Ce2O3 = Ce2UO6
Formation energies (eV): UO3 -12.88; Ce2O3 -18.76; Ce2UO6 -34.34.
ΔE = 1×(-34.34) − 1×(-12.88) − 1×(-18.76) = -2.70 ± 0.15 eV

2 LiF + RuF4 = Li2RuF6
Formation energies (eV): LiF -6.424; RuF4 -8.230; Li2RuF6 -21.975.
ΔE = 1×(-21.975) − 2×(-6.424) − 1×(-8.230) ≈ -0.90 ± 0.07 eV